Relaxed crystal structures (computed, machine-learned potential, ±0.03 eV/atom)

BaCaInSbO6
Space group F-43m (No. 216), 40 atoms in the conventional cell
Cell: a = 8.128 Å
Ba ×4 at 0.5000 0.5000 0.5000
Ca ×4 at 0.0000 0.0000 0.0000
In ×4 at 0.2500 0.7500 0.2500
Sb ×4 at 0.7500 0.2500 0.7500
O ×24 at 0.5092 0.2500 0.7500
Volume 134.2 Å³ per formula unit, formation energy -2.425 eV/atom
Same arrangement of atoms: NaBaEuFeO6, BaEuHfZrO6, KLaZrTiO6, SrEuHfSnO6

Ba2CaIrO6
Space group Fm-3m (No. 225), 40 atoms in the conventional cell
Cell: a = 8.326 Å
Ba ×8 at 0.7500 0.7500 0.7500
Ca ×4 at 0.5000 0.5000 0.5000
Ir ×4 at 0.0000 0.0000 0.0000
O ×24 at 0.0000 0.2305 0.0000
Volume 144.3 Å³ per formula unit, formation energy -2.370 eV/atom
Same arrangement of atoms: Rb2AgScI6, Rb2NaGaCl6, MgPb2MoO6, CoLa2TiO6

* * *

Relaxed crystal structures (±4 kJ/mol per atom)

### Ba3CaIr2O9
Space group C2/c (No. 15), 60 atoms in the conventional cell
Cell: a = 5.867 Å, b = 10.160 Å, c = 14.517 Å, β = 90.48 °
Ba ×8 at 0.4981 0.1667 0.4114
Ba ×4 at 0.5000 0.5004 0.2500
Ca ×4 at 0.0000 0.0000 0.0000
Ir ×8 at 0.5040 0.1666 0.6633
O ×8 at 0.2596 0.0891 0.9084
O ×8 at 0.7242 0.0893 0.9142
O ×8 at 0.4922 0.3215 0.9112
O ×4 at 0.5000 0.9901 0.2500
O ×8 at 0.7349 0.7552 0.2527
Volume 216.3 Å³ per formula unit, formation energy -3163 kJ/mol

### K6Ba2CaU6O24
Space group Cmmm (No. 65), 78 atoms in the conventional cell
Cell: a = 8.609 Å, b = 12.307 Å, c = 12.101 Å
K ×4 at 0.7500 0.2500 0.5000
K ×8 at 0.7742 0.0000 0.2344
Ba ×4 at 0.2500 0.2500 0.0000
Ca ×2 at 0.0000 0.5000 0.5000
U ×8 at 0.0000 0.2522 0.2538
U ×2 at 0.0000 0.5000 0.0000
U ×2 at 0.0000 0.0000 0.5000
O ×8 at 0.0000 0.1237 0.3741
O ×8 at 0.0000 0.6288 0.8781
O ×8 at 0.7500 0.7500 0.2437
O ×8 at 0.0000 0.6385 0.3677
O ×8 at 0.0000 0.1499 0.8635
O ×4 at 0.7754 0.0000 0.5000
O ×4 at 0.2809 0.0000 0.0000
Volume 641.0 Å³ per formula unit, formation energy -11832 kJ/mol